Relaxed crystal structures (calculated, machine-learned potential, ±0.7 kcal/mol per atom)

### Sr5La3Mn8O16F8
Space group P1 (No. 1), 40 atoms in the conventional cell
Cell: a = 5.676 Å, b = 5.724 Å, c = 15.675 Å, α = 89.69 °, β = 89.55 °, γ = 89.82 °
Sr ×1 at 0.5112 0.0024 0.8803; neighbours 7 O at 2.48–3.13 Å, 3 F at 2.52–3.20 Å
Sr ×1 at 0.5010 0.0424 0.3752; neighbours 9 O at 2.47–3.25 Å, 1 F at 2.84 Å
Sr ×1 at 0.0060 0.4574 0.6171; neighbours 3 F at 2.44–2.50 Å, 8 O at 2.54–3.23 Å
Sr ×1 at 0.0221 0.4765 0.1254; neighbours 4 F at 2.39–2.66 Å, 8 O at 2.49–3.26 Å
Sr ×1 at 0.9767 0.5150 0.8770; neighbours 5 F at 2.39–3.13 Å, 6 O at 2.52–3.30 Å
La ×1 at 0.0211 0.5691 0.3808; neighbours 6 O at 2.40–3.21 Å, 3 F at 2.45–2.67 Å
La ×1 at 0.4873 0.9611 0.6150; neighbours 8 O at 2.40–3.31 Å, 3 F at 2.60–3.12 Å
La ×1 at 0.4831 0.9749 0.1253; neighbours 8 O at 2.41–3.25 Å, 3 F at 3.12–3.28 Å
Mn ×1 at 0.0007 0.0004 0.9994; neighbours 2 F at 2.05 Å, 4 O at 2.12–2.19 Å
Mn ×1 at 0.0083 0.0239 0.4978; neighbours 5 O at 1.91–2.05 Å, 1 F at 2.27 Å
Mn ×1 at 0.5107 0.4672 0.7490; neighbours 3 O at 2.04–2.09 Å, 3 F at 2.09–2.39 Å
Mn ×1 at 0.5088 0.4976 0.2519; neighbours 2 F at 2.04–2.11 Å, 4 O at 2.06–2.23 Å
Mn ×1 at 0.5002 0.4994 0.0009; neighbours 4 O at 1.93–1.97 Å, 2 F at 2.12 Å
Mn ×1 at 0.4966 0.4882 0.4990; neighbours 5 O at 1.88–2.26 Å, 1 F at 2.05 Å
Mn ×1 at 0.9826 0.0072 0.7470; neighbours 3 O at 1.86–1.97 Å, 3 F at 2.05–2.14 Å
Mn ×1 at 0.9928 0.0014 0.2516; neighbours 4 O at 1.89–1.99 Å, 2 F at 2.12–2.14 Å
O ×1 at 0.0677 0.0142 0.6250; neighbours 2 Mn at 1.97–2.03 Å, 2 La at 2.40–3.31 Å, 2 Sr at 2.56–3.21 Å
O ×1 at 0.0545 0.0093 0.1330; neighbours 2 Mn at 1.89–2.12 Å, 2 La at 2.44–3.25 Å, 2 Sr at 2.68–3.06 Å
O ×1 at 0.3254 0.2068 0.0027; neighbours 2 Mn at 1.95–2.19 Å, 3 Sr at 2.48–3.30 Å, 1 La at 2.50 Å
O ×1 at 0.2175 0.3129 0.4807; neighbours 2 Mn at 1.90–2.05 Å, 2 La at 2.42–3.29 Å, 2 Sr at 2.58–2.77 Å
O ×1 at 0.7241 0.1952 0.5189; neighbours 2 Mn at 1.91–2.14 Å, 1 La at 2.41 Å, 2 Sr at 2.70–2.74 Å
O ×1 at 0.6887 0.1545 0.7313; neighbours 2 Mn at 1.88–2.07 Å, 1 La at 2.43 Å, 2 Sr at 2.68–3.06 Å
O ×1 at 0.7030 0.1731 0.2341; neighbours 2 Mn at 1.93–2.17 Å, 1 La at 2.41 Å, 2 Sr at 2.59–3.02 Å
O ×1 at 0.5329 0.4955 0.8782; neighbours 2 Mn at 1.93–2.04 Å, 4 Sr at 2.52–3.16 Å
O ×1 at 0.5827 0.5018 0.3830; neighbours 2 Mn at 1.88–2.10 Å, 2 La at 2.52–3.21 Å, 2 Sr at 2.68–3.13 Å
O ×1 at 0.4568 0.5275 0.1224; neighbours 2 Mn at 1.93–2.06 Å, 2 Sr at 2.49–3.22 Å, 2 La at 2.57–3.17 Å
O ×1 at 0.4469 0.5278 0.6193; neighbours 2 Mn at 1.92–2.09 Å, 2 La at 2.49–3.25 Å, 2 Sr at 2.54–3.20 Å
O ×1 at 0.2654 0.8083 0.4843; neighbours 2 Mn at 1.92–2.26 Å, 2 Sr at 2.54–3.23 Å, 2 La at 2.55–2.57 Å
O ×1 at 0.2715 0.8053 0.2678; neighbours 2 Mn at 1.95–2.23 Å, 2 Sr at 2.54–3.26 Å, 2 La at 2.63–2.70 Å
O ×1 at 0.6844 0.7904 0.0077; neighbours 2 Mn at 1.97–2.17 Å, 1 La at 2.41 Å, 3 Sr at 2.53–3.21 Å
O ×1 at 0.9315 0.9790 0.3765; neighbours 2 Mn at 1.97–1.99 Å, 1 La at 2.40 Å, 2 Sr at 2.47–3.25 Å
O ×1 at 0.9620 0.9942 0.8652; neighbours 2 Mn at 1.86–2.12 Å, 4 Sr at 2.57–3.13 Å
F ×1 at 0.1721 0.3276 0.7567; neighbours 2 Mn at 2.09–2.14 Å, 2 Sr at 2.43–2.50 Å
F ×1 at 0.1922 0.3134 0.2721; neighbours 2 Mn at 2.11–2.14 Å, 1 La at 2.45 Å, 2 Sr at 2.66–2.84 Å
F ×1 at 0.8216 0.3109 0.0065; neighbours 2 Mn at 2.05–2.12 Å, 3 Sr at 2.39–3.20 Å, 1 La at 3.28 Å
F ×1 at 0.1801 0.6903 0.9931; neighbours 2 Mn at 2.05–2.12 Å, 3 Sr at 2.39–3.13 Å, 1 La at 3.17 Å
F ×1 at 0.2927 0.8248 0.7574; neighbours 2 Mn at 2.05–2.39 Å, 2 Sr at 2.52–3.13 Å, 1 La at 2.60 Å
F ×1 at 0.7788 0.7042 0.5185; neighbours 2 Mn at 2.05–2.27 Å, 1 Sr at 2.46 Å, 2 La at 2.67 Å
F ×1 at 0.8194 0.6728 0.7338; neighbours 2 Mn at 2.13–2.14 Å, 2 Sr at 2.44–2.58 Å, 1 La at 3.12 Å
F ×1 at 0.8186 0.6761 0.2391; neighbours 2 Mn at 2.04–2.12 Å, 1 Sr at 2.41 Å, 2 La at 2.58–3.12 Å
Volume 509.3 Å³ per formula unit, formation energy -2767 kcal/mol

### La3Mo4O16F
Space group P-1 (No. 2), 48 atoms in the conventional cell
Cell: a = 7.230 Å, b = 7.393 Å, c = 14.657 Å, α = 101.58 °, β = 102.14 °, γ = 100.14 °
La ×2 at 0.6294 0.5762 0.7407; neighbours 1 F at 2.42 Å, 8 O at 2.42–2.94 Å
La ×2 at 0.6596 0.1551 0.8760; neighbours 8 O at 2.44–2.83 Å, 1 F at 2.49 Å
La ×2 at 0.3280 0.9484 0.6054; neighbours 8 O at 2.43–2.78 Å, 1 F at 2.49 Å
Mo ×2 at 0.7603 0.7286 0.9895; neighbours 4 O at 1.74–1.80 Å
Mo ×2 at 0.8300 0.0975 0.6695; neighbours 4 O at 1.74–1.80 Å
Mo ×2 at 0.2289 0.7539 0.8292; neighbours 4 O at 1.75–1.80 Å
Mo ×2 at 0.7951 0.5746 0.4862; neighbours 5 O at 1.74–2.32 Å
O ×2 at 0.5960 0.7185 0.0603; neighbours 1 Mo at 1.74 Å, 1 La at 2.48 Å
O ×2 at 0.9923 0.8366 0.0637; neighbours 1 Mo at 1.74 Å, 1 La at 2.47 Å
O ×2 at 0.7567 0.5016 0.9187; neighbours 1 Mo at 1.78 Å, 2 La at 2.45–2.78 Å
O ×2 at 0.6825 0.8346 0.8920; neighbours 1 Mo at 1.80 Å, 2 La at 2.46–2.53 Å
O ×2 at 0.8806 0.3058 0.7594; neighbours 1 Mo at 1.74 Å, 2 La at 2.83–2.94 Å
O ×2 at 0.9636 0.9668 0.3599; neighbours 1 Mo at 1.75 Å, 1 La at 2.43 Å
O ×2 at 0.6574 0.1149 0.5679; neighbours 1 Mo at 1.77 Å, 2 La at 2.52–2.70 Å
O ×2 at 0.6849 0.9283 0.7142; neighbours 1 Mo at 1.80 Å, 3 La at 2.68–2.78 Å
O ×2 at 0.3220 0.5528 0.8017; neighbours 1 Mo at 1.75 Å, 1 La at 2.56 Å
O ×2 at 0.9763 0.7061 0.7848; neighbours 1 Mo at 1.75 Å, 1 La at 2.42 Å
O ×2 at 0.2893 0.8499 0.9544; neighbours 1 Mo at 1.76 Å, 1 La at 2.44 Å
O ×2 at 0.3440 0.9265 0.7759; neighbours 1 Mo at 1.80 Å, 2 La at 2.52–2.54 Å
O ×2 at 0.7005 0.7642 0.4600; neighbours 1 Mo at 1.74 Å, 1 La at 2.52 Å
O ×2 at 0.7359 0.5480 0.5927; neighbours 1 Mo at 1.74 Å, 1 La at 2.43 Å
O ×2 at 0.0531 0.6739 0.5028; neighbours 2 Mo at 1.83–2.32 Å, 1 La at 2.54 Å
O ×2 at 0.3554 0.6176 0.6149; neighbours 1 Mo at 1.83 Å, 2 La at 2.51 Å
F ×2 at 0.5042 0.7532 0.2698; neighbours 3 La at 2.42–2.49 Å
Volume 365.3 Å³ per formula unit, formation energy -1519 kcal/mol

### La3SiN4F
Space group Pnma (No. 62), 36 atoms in the conventional cell
Cell: a = 9.914 Å, b = 7.717 Å, c = 6.833 Å
La ×8 at 0.6629 0.5248 0.9022; neighbours 7 N at 2.56–2.97 Å, 2 F at 2.71–2.76 Å, 1 Si at 2.95 Å
La ×4 at 0.5328 0.7500 0.4126; neighbours 6 N at 2.39–2.69 Å, 2 F at 2.62–2.94 Å
Si ×4 at 0.8941 0.7500 0.6902; neighbours 4 N at 1.73–1.76 Å, 2 La at 2.95 Å
N ×8 at 0.9225 0.5557 0.8083; neighbours 1 Si at 1.73 Å, 5 La at 2.50–2.97 Å
N ×4 at 0.9923 0.7500 0.4765; neighbours 1 Si at 1.76 Å, 5 La at 2.56–2.69 Å
N ×4 at 0.7236 0.7500 0.6257; neighbours 1 Si at 1.75 Å, 5 La at 2.39–2.85 Å
F ×4 at 0.7734 0.7500 0.1612; neighbours 6 La at 2.62–2.94 Å
Volume 130.7 Å³ per formula unit, formation energy -403 kcal/mol

### NaLaF4
Space group P1 (No. 1), 18 atoms in the conventional cell
Cell: a = 6.131 Å, b = 7.193 Å, c = 7.210 Å, α = 63.82 °, β = 64.90 °, γ = 64.93 °
Na ×1 at 0.6682 0.4842 0.1635; neighbours 6 F at 2.28–2.46 Å
Na ×1 at 0.6614 0.0096 0.6788; neighbours 6 F at 2.27–2.40 Å
Na ×1 at 0.3300 0.4412 0.8957; neighbours 9 F at 2.36–2.75 Å
La ×1 at 0.0038 0.0059 0.9895; neighbours 9 F at 2.40–2.50 Å
La ×1 at 0.9966 0.5063 0.4981; neighbours 9 F at 2.41–2.52 Å
La ×1 at 0.3362 0.9310 0.3984; neighbours 9 F at 2.43–2.45 Å
F ×1 at 0.5876 0.7205 0.6537; neighbours 2 Na at 2.40–2.61 Å, 2 La at 2.41–2.45 Å
F ×1 at 0.5943 0.1784 0.1897; neighbours 2 Na at 2.34–2.73 Å, 2 La at 2.41–2.44 Å
F ×1 at 0.3739 0.0145 0.0203; neighbours 2 Na at 2.35–2.72 Å, 2 La at 2.40–2.45 Å
F ×1 at 0.3705 0.5502 0.4902; neighbours 2 Na at 2.39–2.60 Å, 2 La at 2.42–2.45 Å
F ×1 at 0.0332 0.2869 0.3073; neighbours 2 La at 2.41–2.44 Å, 2 Na at 2.46–2.75 Å
F ×1 at 0.0423 0.8278 0.7588; neighbours 2 Na at 2.32–2.59 Å, 2 La at 2.40–2.45 Å
F ×1 at 0.2609 0.6307 0.1215; neighbours 2 Na at 2.36 Å, 2 La at 2.46–2.48 Å
F ×1 at 0.2792 0.1379 0.6176; neighbours 1 Na at 2.29 Å, 3 La at 2.45–2.49 Å
F ×1 at 0.7508 0.2506 0.7390; neighbours 2 Na at 2.27–2.39 Å, 2 La at 2.45 Å
F ×1 at 0.7567 0.7396 0.2233; neighbours 1 Na at 2.37 Å, 3 La at 2.43–2.52 Å
F ×1 at 0.9831 0.3891 0.8780; neighbours 2 Na at 2.28–2.37 Å, 2 La at 2.46 Å
F ×1 at 0.9713 0.8954 0.3768; neighbours 1 Na at 2.40 Å, 3 La at 2.43–2.49 Å
Volume 82.4 Å³ per formula unit, formation energy -549 kcal/mol

### LaOF
Space group P4/nmm (No. 129), 6 atoms in the conventional cell, origin choice 2
Cell: a = 4.059 Å, c = 5.794 Å
La ×2 at 0.7500 0.7500 0.7158; neighbours 4 O at 2.38 Å, 4 F at 2.61 Å
O ×2 at 0.2500 0.7500 0.5000; neighbours 4 La at 2.38 Å
F ×2 at 0.7500 0.2500 0.0000; neighbours 4 La at 2.61 Å
Volume 47.7 Å³ per formula unit, formation energy -287 kcal/mol
Same arrangement of atoms: YbOF, ScOF, GdOF, PuOF

### La3O2F5
Space group Pm (No. 6), 20 atoms in the conventional cell
Cell: a = 4.077 Å, b = 4.045 Å, c = 17.860 Å, β = 90.15 °
La ×1 at 0.6790 0.5000 0.9121; neighbours 2 O at 2.33–2.97 Å, 10 F at 2.45–3.27 Å
La ×1 at 0.7527 0.5000 0.5923; neighbours 4 O at 2.34–2.38 Å, 4 F at 2.62–2.73 Å
La ×1 at 0.8479 0.5000 0.2492; neighbours 2 O at 2.32–3.02 Å, 8 F at 2.43–2.74 Å
La ×1 at 0.2526 0.0000 0.7326; neighbours 4 O at 2.40–2.44 Å, 5 F at 2.51–3.17 Å
La ×1 at 0.2499 0.0000 0.4072; neighbours 2 O at 2.32 Å, 7 F at 2.39–2.87 Å
La ×1 at 0.2746 0.0000 0.0694; neighbours 2 O at 2.32 Å, 8 F at 2.39–3.18 Å
O ×1 at 0.2814 0.5000 0.0055; neighbours 4 La at 2.32–2.97 Å
O ×1 at 0.2538 0.5000 0.6605; neighbours 4 La at 2.37–2.40 Å
O ×1 at 0.2367 0.5000 0.3439; neighbours 4 La at 2.32–3.02 Å
O ×1 at 0.7538 0.0000 0.6583; neighbours 4 La at 2.34–2.44 Å
F ×1 at 0.2407 0.5000 0.8183; neighbours 4 La at 2.45–2.84 Å
F ×1 at 0.2525 0.5000 0.5001; neighbours 4 La at 2.62 Å
F ×1 at 0.2996 0.5000 0.1603; neighbours 4 La at 2.43–2.74 Å
F ×1 at 0.7797 0.0000 0.9972; neighbours 4 La at 2.39–2.56 Å
F ×1 at 0.7632 0.0000 0.8179; neighbours 4 La at 2.51–2.65 Å
F ×1 at 0.7409 0.0000 0.3345; neighbours 4 La at 2.39–2.57 Å
F ×1 at 0.7507 0.0000 0.4892; neighbours 4 La at 2.51–2.73 Å
F ×1 at 0.7694 0.0000 0.1497; neighbours 4 La at 2.47–2.71 Å
F ×1 at 0.2060 0.0000 0.2468; neighbours 4 La at 2.49–3.18 Å
F ×1 at 0.3107 0.0000 0.9093; neighbours 6 La at 2.52–3.27 Å
Volume 147.3 Å³ per formula unit, formation energy -965 kcal/mol